# Crystal structure (computed, ±0.05 eV per atom)

### YBi3
Space group P6_3/mmc (No. 194), 8 atoms in the conventional cell
Cell: a = 6.728 Å, c = 5.926 Å
Y ×2 at 0.6667 0.3333 0.2500; neighbours 12 Bi at 3.36–3.50 Å
Bi ×6 at 0.3457 0.1729 0.7500; neighbours 8 Bi at 3.24–3.58 Å, 4 Y at 3.36–3.50 Å
Volume 116.1 Å³ per formula unit, formation energy -1.65 eV per formula unit